Lowest-energy products of mixtures of solids, 0 K (calculated)

WBr6 + PBr5: no products of lower energy found
Cs2S + SrS: no products of lower energy found
3 CuBr2 + 2 Ac → 3 Cu + 2 AcBr3   -351 ± 5 kcal/mol
TbI3 + Ho → Tb + HoI3   0 ± 2 kcal/mol


WBr6 + LiBr: no products of lower energy found
Ac2S3 + Al: no products of lower energy found
7 Zn3N2 + 8 U → 21 Zn + 2 U4N7   -31.39 ± 3 eV
PbO2 + PtO2: no products of lower energy found
CaS + EuS: no products of lower energy found
Dy2Te3 + OsTe2: no products of lower energy found
Er2Se3 + CdSe: no products of lower energy found
Sb2Te3 + Bi2Te3: no products of lower energy found
SmBr3 + Ni: no products of lower energy found
3 GeS + 2 Rh → Rh2Ge3S3   -3.13 ± 0.3 eV


YBr3 + Ni: no products of lower energy found
Li2O + Er2O3 ⟶ 2 LiErO2   −4 ± 13 kJ/mol
AgF + NdF3: no products of lower energy found
Yb2Se3 + La2Se3 ⟶ 2 LaYbSe3   −25 ± 30 kJ/mol
3 CdBr2 + 2 Pr ⟶ 3 Cd + 2 PrBr3   −780 ± 20 kJ/mol
3 TlCl + Er ⟶ 3 Tl + ErCl3   −362 ± 13 kJ/mol
2 PCl3 + 9 Pd ⟶ 3 PdCl2 + 2 Pd3P   −301 ± 30 kJ/mol
ZnCl2 + Fe: no products of lower energy found


YBr3 + Sn: no products of lower energy found
MgBr2 + EuBr2: no products of lower energy found